Relaxed crystal structures (computed, from a machine-learned potential, ±0.05 eV/atom)

### Li9V3P8O29
Space group P1 (No. 1), 98 atoms in the conventional cell
Cell: a = 9.670 Å, b = 9.673 Å, c = 13.414 Å, α = 88.84 °, β = 88.62 °, γ = 60.85 °
Li: neighbours 4 to 6 O at 1.84–2.47 Å
V: neighbours 5 to 6 O at 1.89–2.14 Å
P: neighbours 4 O at 1.48–1.62 Å
O: neighbours 1 to 2 P at 1.48–1.62 Å, 0 to 3 Li at 1.84–2.47 Å, 0 to 1 V at 1.89–2.14 Å
Volume 547.7 Å³ per formula unit, formation energy -2.624 eV/atom

### MgSm5
Space group Amm2 (No. 38), 12 atoms in the conventional cell
Cell: a = 5.689 Å, b = 3.595 Å, c = 18.086 Å
Sm ×2; neighbours 12 Sm at 3.50–3.60 Å
Sm ×2; neighbours 10 Sm at 3.43–4.71 Å, 4 Mg at 3.47 Å
Sm ×2; neighbours 12 Sm at 3.43–4.90 Å, 2 Mg at 3.53 Å
Sm ×2; neighbours 2 Mg at 3.47 Å, 12 Sm at 3.50–4.90 Å
Sm ×2; neighbours 2 Mg at 3.42 Å, 12 Sm at 3.46–4.71 Å
Mg ×2; neighbours 10 Sm at 3.42–3.53 Å
Volume 184.9 Å³ per formula unit, formation energy -0.002 eV/atom

### NaSn3NbSi3S3O24
Space group P1 (No. 1), 105 atoms in the conventional cell
Cell: a = 8.486 Å, b = 8.490 Å, c = 22.873 Å, α = 89.61 °, β = 89.00 °, γ = 60.27 °
Na: neighbours 5 to 6 O at 2.24–2.83 Å
Nb: neighbours 6 O at 1.79–2.33 Å
Si: neighbours 4 O at 1.58–1.70 Å
Sn: neighbours 6 O at 1.90–2.34 Å
S: neighbours 4 O at 1.44–1.49 Å
O: neighbours 0 to 1 S at 1.44–1.49 Å, 0 to 1 Sn at 1.90–2.34 Å, 0 to 1 Si at 1.58–1.70 Å, 0 to 1 Na at 2.24–2.83 Å, 0 to 1 Nb at 1.79–2.33 Å
Volume 476.9 Å³ per formula unit, formation energy -2.156 eV/atom

### SrBr2
Space group P4_2/mnm (No. 136), 6 atoms in the conventional cell
Cell: a = 7.033 Å, c = 4.632 Å
Sr ×2; neighbours 6 Br at 3.02 Å
Br ×4; neighbours 3 Sr at 3.02 Å
Volume 114.5 Å³ per formula unit, formation energy -2.405 eV/atom
Same arrangement of atoms: PaO2, ZnF2, ZrO2, CeO2